Crystal structures (calculated, machine-learned potential, ±0.05 eV/atom)

NdEuHg2
Space group Fm-3m (No. 225), 16 atoms in the conventional cell
Cell: a = 7.605 Å
Nd ×4 at 0.0000 0.5000 0.0000
Eu ×4 at 0.0000 0.0000 0.0000
Hg ×8 at 0.7500 0.2500 0.2500
Volume 110.0 Å³ per formula unit, formation energy -0.624 eV/atom

HgEu2O4
Space group C2/m (No. 12), 28 atoms in the conventional cell
Cell: a = 13.636 Å, b = 3.690 Å, c = 10.104 Å, β = 121.86 °
Eu ×4 at 0.8807 0.5000 0.5407
Eu ×4 at 0.1608 0.0000 0.8001
Hg ×4 at 0.6149 0.5000 0.1630
O ×4 at 0.0362 0.0000 0.2804
O ×4 at 0.9181 0.5000 0.3465
O ×4 at 0.7024 0.5000 0.0569
O ×4 at 0.2326 0.0000 0.6140
Volume 107.9 Å³ per formula unit, formation energy -2.635 eV/atom

HgEuO3
Space group Cm (No. 8), 10 atoms in the conventional cell
Cell: a = 10.651 Å, b = 4.378 Å, c = 3.590 Å, β = 98.05 °
Eu ×2 at 0.6546 0.5000 0.0159
Hg ×2 at 0.4580 0.0000 0.3957
O ×2 at 0.5006 0.5000 0.4432
O ×2 at 0.2862 0.0000 0.5816
O ×2 at 0.5992 0.0000 0.0635
Volume 82.9 Å³ per formula unit, formation energy -1.638 eV/atom

EuHg2Pb
Space group Fm-3m (No. 225), 16 atoms in the conventional cell
Cell: a = 7.495 Å
Eu ×4 at 0.0000 0.5000 0.0000
Hg ×8 at 0.2500 0.7500 0.7500
Pb ×4 at 0.5000 0.5000 0.0000
Volume 105.2 Å³ per formula unit, formation energy -0.489 eV/atom